## Crystal structures (calculated, machine-learned potential, ±6 kJ/mol per atom)

### TmFe6Ge6
Space group Immm (No. 71), 78 atoms in the conventional cell
Cell: a = 5.086 Å, b = 8.103 Å, c = 26.369 Å
Tm ×4 at 0.5000 0.5000 0.6683; neighbours 8 Ge at 2.80–2.96 Å, 12 Fe at 3.22–3.28 Å
Tm ×2 at 0.5000 0.0000 0.0000; neighbours 8 Ge at 2.80–2.95 Å, 12 Fe at 3.25 Å
Fe ×4 at 0.0000 0.2496 0.0000; neighbours 6 Ge at 2.50–2.66 Å, 4 Fe at 2.54 Å, 2 Tm at 3.25 Å
Fe ×8 at 0.7500 0.7500 0.7500; neighbours 6 Ge at 2.49–2.66 Å, 4 Fe at 2.54 Å, 2 Tm at 3.22 Å
Fe ×8 at 0.5000 0.7490 0.8334; neighbours 6 Ge at 2.47–2.66 Å, 4 Fe at 2.54 Å, 2 Tm at 3.26 Å
Fe ×16 at 0.7499 0.7498 0.5833; neighbours 6 Ge at 2.50–2.65 Å, 4 Fe at 2.54 Å, 2 Tm at 3.25–3.28 Å
Ge ×4 at 0.5000 0.5000 0.5560; neighbours 6 Fe at 2.50 Å, 3 Tm at 2.94–2.96 Å
Ge ×4 at 0.5000 0.0000 0.5554; neighbours 6 Fe at 2.50 Å
Ge ×4 at 0.0000 0.5000 0.6118; neighbours 6 Fe at 2.50 Å, 3 Tm at 2.95 Å
Ge ×4 at 0.0000 0.0000 0.6102; neighbours 6 Fe at 2.50 Å
Ge ×4 at 0.0000 0.5000 0.7232; neighbours 6 Fe at 2.49–2.52 Å, 2 Tm at 2.93 Å
Ge ×4 at 0.0000 0.0000 0.7204; neighbours 6 Fe at 2.47–2.52 Å, 1 Tm at 2.93 Å
Ge ×4 at 0.0000 0.8456 0.5000; neighbours 1 Ge at 2.50 Å, 6 Fe at 2.65 Å, 1 Tm at 2.80 Å
Ge ×8 at 0.5000 0.8460 0.6663; neighbours 1 Ge at 2.50 Å, 6 Fe at 2.65–2.66 Å, 1 Tm at 2.80 Å
Volume 181.1 Å³ per formula unit, formation energy -339 kJ/mol

### Tm4Fe3Ge4
Space group Cmmm (No. 65), 22 atoms in the conventional cell
Cell: a = 8.202 Å, b = 15.091 Å, c = 3.178 Å
Tm ×8 at 0.6869 0.1457 0.0000; neighbours 3 Fe at 2.74–3.12 Å, 6 Ge at 2.90–3.18 Å, 9 Tm at 3.07–4.59 Å
Fe ×4 at 0.0000 0.0828 0.0000; neighbours 3 Fe at 2.50–3.18 Å, 6 Ge at 2.51–2.54 Å, 2 Tm at 2.74 Å
Fe ×2 at 0.0000 0.5000 0.5000; neighbours 2 Ge at 2.57 Å, 8 Tm at 3.12 Å, 2 Fe at 3.18 Å
Ge ×4 at 0.0000 0.2116 0.5000; neighbours 2 Fe at 2.51 Å, 8 Tm at 3.08–3.18 Å
Ge ×4 at 0.8128 0.0000 0.5000; neighbours 5 Fe at 2.54–2.57 Å, 4 Tm at 2.90 Å
Volume 196.7 Å³ per formula unit, formation energy -343 kJ/mol

### Tm3Fe2Ge3
Space group Cmcm (No. 63), 32 atoms in the conventional cell
Cell: a = 4.121 Å, b = 10.466 Å, c = 13.628 Å
Tm ×4 at 0.0000 0.3606 0.7500; neighbours 5 Ge at 2.85–3.20 Å, 4 Fe at 3.17 Å, 8 Tm at 3.49–4.12 Å
Tm ×8 at 0.0000 0.0793 0.6123; neighbours 7 Ge at 2.93–3.31 Å, 4 Fe at 3.00–3.11 Å, 7 Tm at 3.48–4.12 Å
Fe ×8 at 0.0000 0.2157 0.0835; neighbours 4 Ge at 2.37–2.59 Å, 6 Tm at 3.00–3.17 Å, 2 Fe at 3.15 Å
Ge ×4 at 0.5000 0.1660 0.7500; neighbours 2 Fe at 2.59 Å, 7 Tm at 2.90–3.20 Å
Ge ×8 at 0.0000 0.3820 0.5415; neighbours 3 Fe at 2.37–2.43 Å, 1 Ge at 2.72 Å, 6 Tm at 2.85–3.31 Å
Volume 146.9 Å³ per formula unit, formation energy -541 kJ/mol

### U2Fe15Ge2
Space group P6_3/mmc (No. 194), 38 atoms in the conventional cell
Cell: a = 8.350 Å, c = 8.487 Å
U ×2 at 0.0000 0.0000 0.2500; neighbours 18 Fe at 2.84–3.25 Å, 5 U at 4.24–4.82 Å
U ×2 at 0.3333 0.6667 0.7500; neighbours 18 Fe at 2.87–3.21 Å, 2 Ge at 2.98 Å, 3 U at 4.82 Å
Fe ×6 at 0.5000 0.5000 0.5000; neighbours 8 Fe at 2.42–2.51 Å, 2 Ge at 2.56 Å, 2 U at 3.21 Å
Fe ×12 at 0.3304 0.3487 0.2500; neighbours 9 Fe at 2.51–3.06 Å, 2 U at 2.84–2.87 Å, 2 Ge at 2.93 Å
Fe ×12 at 0.1652 0.8348 0.5096; neighbours 8 Fe at 2.40–2.56 Å, 1 Ge at 2.61 Å, 3 U at 3.14–3.25 Å
Ge ×4 at 0.3333 0.6667 0.3989; neighbours 1 Ge at 2.53 Å, 12 Fe at 2.56–2.93 Å, 1 U at 2.98 Å
Volume 256.3 Å³ per formula unit, formation energy 8 kJ/mol

### UFe2Ge2
Space group I4/mmm (No. 139), 10 atoms in the conventional cell
Cell: a = 4.026 Å, c = 9.753 Å
U ×2 at 0.0000 0.0000 0.0000; neighbours 10 Ge at 3.11–3.63 Å, 8 Fe at 3.16 Å, 4 U at 4.03 Å
Fe ×4 at 0.0000 0.5000 0.2500; neighbours 4 Ge at 2.34 Å, 4 Fe at 2.85 Å, 4 U at 3.16 Å
Ge ×4 at 0.5000 0.5000 0.1282; neighbours 4 Fe at 2.34 Å, 1 Ge at 2.50 Å, 5 U at 3.11–3.63 Å
Volume 79.1 Å³ per formula unit, formation energy -178 kJ/mol
Same arrangement of atoms: LuCo2Ge2, PrRu2P2, EuNi2As2, YRu2Ge2

### UFe4Ge2
Space group P4_2/mnm (No. 136), 14 atoms in the conventional cell
Cell: a = 7.173 Å, c = 3.964 Å
U ×2 at 0.5000 0.5000 0.0000; neighbours 6 Ge at 2.92 Å, 12 Fe at 3.06–3.31 Å, 2 U at 3.96 Å
Fe ×8 at 0.5977 0.1428 0.5000; neighbours 4 Ge at 2.46–3.19 Å, 6 Fe at 2.48–2.65 Å, 3 U at 3.06–3.31 Å
Ge ×4 at 0.2875 0.2875 0.5000; neighbours 8 Fe at 2.46–3.19 Å, 3 U at 2.92 Å
Volume 102.0 Å³ per formula unit, formation energy -153 kJ/mol
Same arrangement of atoms: ErFe4Ge2